## Relaxed crystal structure (calculated, ±0.03 eV per atom)

C3Cl2O
Space group P2_1/c (No. 14), 24 atoms in the conventional cell
Cell: a = 8.479 Å, b = 5.596 Å, c = 8.661 Å, β = 106.26 °
C ×4 at 0.9967 0.2862 0.4059
C ×4 at 0.8455 0.9009 0.0060
C ×4 at 0.8423 0.4045 0.4142
Cl ×4 at 0.6651 0.2755 0.3039
Cl ×4 at 0.3271 0.2689 0.4719
O ×4 at 0.9942 0.1002 0.3340
Volume 98.6 Å³ per formula unit, formation energy -1.58 eV per formula unit